Crystal structures (computed, ±0.05 eV/atom)

### EuS2
Space group P2_1/c (No. 14), 12 atoms in the conventional cell
Cell: a = 7.933 Å, b = 3.941 Å, c = 7.855 Å, β = 90.01 °
Eu ×4 at 0.7772 0.7155 0.1295; neighbours 9 S at 2.78–3.09 Å
S ×4 at 0.5028 0.1605 0.1091; neighbours 1 S at 2.13 Å, 4 Eu at 2.80–3.09 Å
S ×4 at 0.1334 0.7393 0.1252; neighbours 5 Eu at 2.78–3.02 Å
Volume 61.4 Å³ per formula unit, formation energy -1.717 eV/atom

### Pr2ZnBi4
Space group P-4m2 (No. 115), 7 atoms in the conventional cell
Cell: a = 4.495 Å, c = 9.974 Å
Pr ×2 at 0.0000 0.5000 0.7437; neighbours 9 Bi at 3.29–4.00 Å, 2 Zn at 3.31 Å, 4 Pr at 4.50 Å
Zn ×1 at 0.0000 0.0000 0.5000; neighbours 4 Bi at 2.74 Å, 4 Pr at 3.31 Å
Bi ×1 at 0.0000 0.0000 0.0000; neighbours 4 Bi at 3.18 Å, 4 Pr at 3.40 Å
Bi ×1 at 0.5000 0.5000 0.0000; neighbours 4 Bi at 3.18 Å, 4 Pr at 3.40 Å
Bi ×2 at 0.0000 0.5000 0.3427; neighbours 2 Zn at 2.74 Å, 5 Pr at 3.29–4.00 Å
Volume 201.6 Å³ per formula unit, formation energy -0.755 eV/atom
Same arrangement of atoms: Nd2FeSb4, La2ZnBi4, Tb2ZnSb4, Nd2ZnSb4

### Sr9LaTi10O30
Space group P1 (No. 1), 100 atoms in the conventional cell
Cell: a = 9.525 Å, b = 11.019 Å, c = 12.284 Å, α = 76.97 °, β = 75.17 °, γ = 73.48 °
Sr: neighbours 12 O at 2.61–2.96 Å
La: neighbours 12 O at 2.56–2.86 Å
Ti: neighbours 6 O at 1.90–2.00 Å
O: neighbours 2 Ti at 1.90–2.00 Å, 0 to 1 La at 2.56–2.86 Å, 3 to 4 Sr at 2.61–2.96 Å
Volume 589.2 Å³ per formula unit, formation energy -3.492 eV/atom

### KV2H2C8N2O5F5
Space group P1 (No. 1), 100 atoms in the conventional cell
Cell: a = 6.966 Å, b = 10.519 Å, c = 19.191 Å, α = 85.56 °, β = 89.44 °, γ = 89.92 °
K: neighbours 1 to 2 O at 2.64–3.47 Å, 4 to 5 F at 2.62–3.36 Å
V: neighbours 2 O at 1.57–1.85 Å, 4 F at 1.74–2.10 Å
H: neighbours 1 O at 0.96 Å
C: neighbours 1 to 3 C at 1.30–1.57 Å, 0 to 1 N at 1.33–1.41 Å
N: neighbours 2 C at 1.33–1.41 Å, 1 O at 1.33 Å
O: neighbours 0 to 1 N at 1.33 Å, 0 to 1 V at 1.57–1.85 Å, 0 to 2 H at 0.96 Å, 0 to 2 K at 2.64–3.47 Å
F: neighbours 1 to 2 V at 1.74–2.10 Å, 0 to 1 K at 2.62–3.36 Å
Volume 350.5 Å³ per formula unit, formation energy -0.542 eV/atom

### Ca2P6O17
Space group P2_1 (No. 4), 50 atoms in the conventional cell
Cell: a = 5.722 Å, b = 18.178 Å, c = 7.634 Å, β = 111.16 °
Ca ×2 at 0.4051 0.5719 0.8951; neighbours 6 O at 2.24–2.47 Å
Ca ×2 at 0.4065 0.9261 0.3898; neighbours 6 O at 2.27–2.42 Å
P ×2 at 0.1917 0.3200 0.7756; neighbours 4 O at 1.47–1.62 Å
P ×2 at 0.2269 0.3321 0.1701; neighbours 4 O at 1.46–1.56 Å
P ×2 at 0.1860 0.1785 0.2776; neighbours 4 O at 1.47–1.62 Å
P ×2 at 0.0244 0.9698 0.9362; neighbours 4 O at 1.47–1.61 Å
P ×2 at 0.2191 0.1673 0.6721; neighbours 4 O at 1.46–1.57 Å
P ×2 at 0.0070 0.5294 0.4526; neighbours 4 O at 1.47–1.62 Å
O ×2 at 0.4273 0.1384 0.8310; neighbours 1 P at 1.46 Å, 1 Ca at 2.30 Å
O ×2 at 0.3053 0.3109 0.0015; neighbours 2 P at 1.56–1.62 Å
O ×2 at 0.3943 0.1589 0.2175; neighbours 1 P at 1.47 Å, 1 Ca at 2.30 Å
O ×2 at 0.4333 0.3643 0.3253; neighbours 1 P at 1.46 Å, 1 Ca at 2.32 Å
O ×2 at 0.2724 0.9852 0.0851; neighbours 1 P at 1.49 Å, 2 Ca at 2.39–2.42 Å
O ×2 at 0.2077 0.4971 0.0454; neighbours 1 P at 1.47 Å, 1 Ca at 2.32 Å
O ×2 at 0.0488 0.6367 0.7798; neighbours 1 P at 1.47 Å, 1 Ca at 2.24 Å
O ×2 at 0.2990 0.1867 0.5034; neighbours 2 P at 1.55–1.61 Å
O ×2 at 0.0112 0.8817 0.9100; neighbours 2 P at 1.56–1.61 Å
O ×2 at 0.4047 0.3346 0.7165; neighbours 1 P at 1.47 Å, 1 Ca at 2.29 Å
O ×2 at 0.8952 0.7628 0.7797; neighbours 2 P at 1.55–1.62 Å
O ×2 at 0.2633 0.5111 0.5854; neighbours 1 P at 1.49 Å, 2 Ca at 2.39–2.47 Å
O ×2 at 0.2123 0.0167 0.4939; neighbours 1 P at 1.47 Å, 1 Ca at 2.28 Å
O ×2 at 0.0298 0.8678 0.2804; neighbours 1 P at 1.47 Å, 1 Ca at 2.27 Å
O ×2 at 0.9543 0.4913 0.2574; neighbours 2 P at 1.57 Å
O ×2 at 0.0148 0.6153 0.3997; neighbours 2 P at 1.57–1.62 Å
O ×2 at 0.9095 0.7374 0.2857; neighbours 2 P at 1.56–1.62 Å
Volume 370.3 Å³ per formula unit, formation energy -2.692 eV/atom

### MgMo2WTe4S2
Space group P1 (No. 1), 10 atoms in the conventional cell
Cell: a = 3.378 Å, b = 3.379 Å, c = 33.483 Å, α = 87.73 °, β = 87.82 °, γ = 60.01 °
Mg ×1 at 0.1829 0.2618 0.2475; neighbours 1 S at 2.70 Å, 1 Te at 3.10 Å
Te ×1 at 0.2364 0.3168 0.0439; neighbours 3 Mo at 2.69 Å
Te ×1 at 0.7895 0.8535 0.5129; neighbours 3 Mo at 2.69 Å
Te ×1 at 0.2095 0.2867 0.1549; neighbours 3 Mo at 2.69 Å, 1 Mg at 3.10 Å
Te ×1 at 0.7628 0.8234 0.6237; neighbours 3 Mo at 2.69 Å
Mo ×1 at 0.5562 0.6351 0.0994; neighbours 6 Te at 2.69 Å, 6 Mo at 3.38 Å
Mo ×1 at 0.1095 0.1718 0.5684; neighbours 6 Te at 2.69 Å, 6 Mo at 3.38 Å
W ×1 at 0.8171 0.8953 0.3727; neighbours 6 S at 2.45 Å
S ×1 at 0.1397 0.2166 0.4171; neighbours 3 W at 2.45 Å
S ×1 at 0.1611 0.2408 0.3282; neighbours 3 W at 2.45 Å, 1 Mg at 2.70 Å
Volume 330.7 Å³ per formula unit, formation energy -0.359 eV/atom